Crystal structure (calculated, ±0.05 eV per atom)

Er5Tl3
Space group P6_3/mcm (No. 193), 16 atoms in the conventional cell
Cell: a = 8.875 Å, c = 6.492 Å
Er ×4 at 0.6667 0.3333 0.0000
Er ×6 at 0.7610 0.7610 0.7500
Tl ×6 at 0.3987 0.3987 0.7500
Volume 221.4 Å³ per formula unit, formation energy -3.79 eV per formula unit

* * *

Crystal structures

### Er5Tl3
Space group I4/mcm (No. 140), 32 atoms in the conventional cell
Cell: a = 7.929 Å, c = 13.967 Å
Er ×4 at 0.5000 0.5000 0.5000; neighbours 6 Tl at 3.08–3.49 Å, 8 Er at 3.66 Å
Er ×16 at 0.1604 0.6604 0.3477; neighbours 5 Tl at 3.12–3.28 Å, 11 Er at 3.39–4.26 Å
Tl ×4 at 0.5000 0.5000 0.2500; neighbours 10 Er at 3.28–3.49 Å
Tl ×8 at 0.3645 0.8645 0.5000; neighbours 1 Tl at 3.04 Å, 8 Er at 3.08–3.17 Å
Volume 219.5 Å³ per formula unit, formation energy -3.64 eV per formula unit
Same arrangement of atoms: Nd5Ga3, Sr5Tl3, Ba5Sn3, La5Si3

### ErTmTl2
Space group Fm-3m (No. 225), 16 atoms in the conventional cell
Cell: a = 7.445 Å
Er ×4 at 0.0000 0.0000 0.5000; neighbours 8 Tl at 3.22 Å, 6 Tm at 3.72 Å
Tm ×4 at 0.0000 0.0000 0.0000; neighbours 8 Tl at 3.22 Å, 6 Er at 3.72 Å
Tl ×8 at 0.2500 0.7500 0.7500; neighbours 4 Er at 3.22 Å, 4 Tm at 3.22 Å
Volume 103.2 Å³ per formula unit, formation energy -1.91 eV per formula unit
Same arrangement of atoms: TcOsSi2, SmErIn2, Li2YbPb, Mg2PmGd

### ErZnTl
Space group P6_3mc (No. 186), 6 atoms in the conventional cell
Cell: a = 4.598 Å, c = 7.213 Å
Er ×2 at 0.0000 0.0000 0.0075; neighbours 6 Zn at 3.02–3.43 Å, 6 Tl at 3.10–3.33 Å, 8 Er at 3.61–4.60 Å
Tl ×2 at 0.6667 0.3333 0.7859; neighbours 4 Zn at 2.72–3.03 Å, 6 Er at 3.10–3.33 Å
Zn ×2 at 0.6667 0.3333 0.2066; neighbours 4 Tl at 2.72–3.03 Å, 6 Er at 3.02–3.43 Å
Volume 66.0 Å³ per formula unit, formation energy -1.42 eV per formula unit
Same arrangement of atoms: YCuPb, NdCuSn, HoAuGe, SmZnTl

### Er3Tm
Space group P6_3/mmc (No. 194), 8 atoms in the conventional cell
Cell: a = 7.039 Å, c = 5.581 Å
Er ×6 at 0.1667 0.3334 0.2500; neighbours 4 Tm at 3.45–3.52 Å, 8 Er at 3.45–3.52 Å
Tm ×2 at 0.3333 0.6667 0.7500; neighbours 12 Er at 3.45–3.52 Å
Volume 119.7 Å³ per formula unit, formation energy 0.00 eV per formula unit
Same arrangement of atoms: Ba3Pr, Ac3Sm, Ac3Nd, Ga3Si